# Crystal structures (computed, machine-learned potential, ±0.05 eV/atom)

CsLuS2
Space group R-3m (No. 166), 12 atoms in the conventional cell
Cell: a = 3.976 Å, c = 23.846 Å
Cs ×3 at 0.3333 0.6667 0.6667
Lu ×3 at 0.6667 0.3333 0.8333
S ×6 at 0.0000 0.0000 0.7730
Volume 108.8 Å³ per formula unit, formation energy -2.132 eV/atom

CsMg3
Space group Pmm2 (No. 25), 4 atoms in the conventional cell
Cell: a = 3.471 Å, b = 5.128 Å, c = 8.221 Å
Cs ×1 at 0.5000 0.0000 0.1347
Mg ×1 at 0.0000 0.0000 0.6596
Mg ×1 at 0.0000 0.5000 0.4462
Mg ×1 at 0.5000 0.5000 0.7594
Volume 146.3 Å³ per formula unit, formation energy 0.237 eV/atom

CsMg6Mn
Space group Cm (No. 8), 16 atoms in the conventional cell
Cell: a = 27.685 Å, b = 3.394 Å, c = 4.936 Å, β = 99.97 °
Cs ×2 at 0.7795 0.5000 0.2827
Mg ×2 at 0.9521 0.0000 0.4502
Mg ×2 at 0.8795 0.0000 0.8799
Mg ×2 at 0.6526 0.5000 0.6582
Mg ×2 at 0.6451 0.0000 0.1507
Mg ×2 at 0.5544 0.0000 0.5493
Mg ×2 at 0.9764 0.5000 0.9736
Mn ×2 at 0.5613 0.5000 0.0556
Volume 228.4 Å³ per formula unit, formation energy 0.185 eV/atom